# Relaxed crystal structures (calculated, machine-learned potential, ±0.7 kcal/mol per atom)

### Li10FeSi2O10
Space group P-1 (No. 2), 46 atoms in the conventional cell
Cell: a = 5.078 Å, b = 6.053 Å, c = 15.226 Å, α = 100.97 °, β = 98.67 °, γ = 90.61 °
Li ×2 at 0.7515 0.4900 0.0108; neighbours 4 O at 1.95–2.08 Å
Li ×2 at 0.2575 0.3651 0.1354; neighbours 4 O at 1.94–2.11 Å
Li ×2 at 0.3177 0.7926 0.1660; neighbours 4 O at 1.97–2.00 Å
Li ×2 at 0.5092 0.1375 0.2719; neighbours 4 O at 1.86–2.30 Å
Li ×2 at 0.0434 0.3450 0.2664; neighbours 4 O at 1.87–2.01 Å
Li ×2 at 0.0324 0.9207 0.2699; neighbours 4 O at 1.84–2.02 Å
Li ×2 at 0.4374 0.6382 0.3485; neighbours 4 O at 2.01–2.35 Å
Li ×2 at 0.8072 0.4355 0.3928; neighbours 4 O at 1.84–1.98 Å
Li ×2 at 0.7825 0.9469 0.3915; neighbours 4 O at 1.83–2.00 Å
Li ×2 at 0.1426 0.7390 0.4596; neighbours 4 O at 1.91–2.07 Å
Fe ×2 at 0.9747 0.0115 0.0787; neighbours 3 O at 1.84–1.95 Å, 1 Fe at 2.43 Å
Si ×2 at 0.7233 0.5973 0.2039; neighbours 4 O at 1.63 Å
Si ×2 at 0.3119 0.2245 0.4400; neighbours 4 O at 1.62–1.65 Å
O ×2 at 0.5303 0.5530 0.1060; neighbours 1 Si at 1.63 Å, 4 Li at 1.94–2.08 Å
O ×2 at 0.1644 0.0916 0.1940; neighbours 1 Fe at 1.84 Å, 5 Li at 1.88–2.11 Å
O ×2 at 0.0435 0.6025 0.2004; neighbours 1 Si at 1.63 Å, 4 Li at 1.99–2.02 Å
O ×2 at 0.6604 0.4121 0.2633; neighbours 1 Si at 1.63 Å, 4 Li at 1.86–2.15 Å
O ×2 at 0.6465 0.8415 0.2596; neighbours 1 Si at 1.64 Å, 5 Li at 1.92–2.35 Å
O ×2 at 0.1849 0.4263 0.3891; neighbours 1 Si at 1.65 Å, 4 Li at 1.87–2.04 Å
O ×2 at 0.1626 0.9802 0.3916; neighbours 1 Si at 1.64 Å, 3 Li at 1.84–1.95 Å
O ×2 at 0.6234 0.2111 0.4270; neighbours 1 Si at 1.62 Å, 4 Li at 1.83–2.30 Å
O ×2 at 0.7338 0.7188 0.4544; neighbours 1 Si at 1.63 Å, 4 Li at 1.86–2.07 Å
O ×2 at 0.0264 0.2505 0.0129; neighbours 2 Fe at 1.90–1.95 Å, 3 Li at 2.02–2.04 Å
Volume 226.9 Å³ per formula unit, formation energy -1295 kcal/mol

---

### LiFeSi6O15
Space group Cmce (No. 64), 184 atoms in the conventional cell
Cell: a = 14.162 Å, b = 16.731 Å, c = 9.687 Å
Li ×8 at 0.2508 0.0000 0.0000; neighbours 4 O at 1.91–1.93 Å
Fe ×8 at 0.2500 0.0919 0.2500; neighbours 6 O at 1.78–1.86 Å
Si ×16 at 0.3908 0.3652 0.4964; neighbours 4 O at 1.60 Å
Si ×16 at 0.3920 0.3167 0.9518; neighbours 4 O at 1.60–1.63 Å
Si ×16 at 0.1083 0.0595 0.8002; neighbours 4 O at 1.60 Å
O ×8 at 0.5000 0.4698 0.2006; neighbours 2 Si at 1.61 Å
O ×16 at 0.8232 0.8318 0.8199; neighbours 1 Si at 1.63 Å, 1 Fe at 1.78 Å
O ×8 at 0.5000 0.3822 0.5320; neighbours 2 Si at 1.61 Å
O ×16 at 0.1253 0.1218 0.9248; neighbours 2 Si at 1.60–1.61 Å
O ×16 at 0.3685 0.2716 0.5083; neighbours 2 Si at 1.60 Å
O ×16 at 0.1328 0.1039 0.6577; neighbours 2 Si at 1.61 Å
O ×8 at 0.5000 0.3202 0.8989; neighbours 2 Si at 1.61 Å
O ×16 at 0.1766 0.0811 0.4068; neighbours 1 Si at 1.61 Å, 1 Fe at 1.85 Å, 1 Li at 1.93 Å
O ×16 at 0.1776 0.0134 0.1636; neighbours 1 Si at 1.60 Å, 1 Fe at 1.86 Å, 1 Li at 1.91 Å
Volume 286.9 Å³ per formula unit, formation energy -1439 kcal/mol

---

### Li2Fe2Si8O19
Space group P1 (No. 1), 31 atoms in the conventional cell
Cell: a = 5.020 Å, b = 7.380 Å, c = 11.765 Å, α = 73.13 °, β = 85.30 °, γ = 71.08 °
Li ×1 at 0.8611 0.6277 0.7083; neighbours 4 O at 1.90–2.22 Å
Li ×1 at 0.4305 0.1184 0.3951; neighbours 4 O at 1.88–2.35 Å
Fe ×1 at 0.6700 0.6351 0.4179; neighbours 5 O at 1.91–2.37 Å
Fe ×1 at 0.2563 0.4189 0.5772; neighbours 4 O at 1.94–2.03 Å
Si ×1 at 0.5185 0.7270 0.8986; neighbours 4 O at 1.59–1.63 Å
Si ×1 at 0.8190 0.9932 0.1801; neighbours 4 O at 1.60–1.63 Å
Si ×1 at 0.0256 0.8669 0.4401; neighbours 4 O at 1.58–1.65 Å
Si ×1 at 0.4388 0.3671 0.8440; neighbours 4 O at 1.58–1.65 Å
Si ×1 at 0.7581 0.6272 0.1481; neighbours 4 O at 1.57–1.65 Å
Si ×1 at 0.9076 0.1967 0.5382; neighbours 4 O at 1.60–1.64 Å
Si ×1 at 0.9186 0.9884 0.8065; neighbours 4 O at 1.60–1.63 Å
Si ×1 at 0.2203 0.2611 0.1099; neighbours 4 O at 1.59–1.63 Å
O ×1 at 0.2123 0.8928 0.8798; neighbours 2 Si at 1.61 Å
O ×1 at 0.7595 0.8204 0.8298; neighbours 2 Si at 1.63 Å, 1 Li at 2.22 Å
O ×1 at 0.9121 0.8614 0.3146; neighbours 2 Si at 1.61–1.64 Å, 1 Fe at 2.37 Å
O ×1 at 0.3389 0.8705 0.4374; neighbours 1 Si at 1.58 Å, 1 Li at 1.95 Å, 1 Fe at 2.03 Å
O ×1 at 0.5483 0.5610 0.8284; neighbours 2 Si at 1.63–1.65 Å, 1 Li at 2.11 Å
O ×1 at 0.9415 0.6839 0.5330; neighbours 1 Si at 1.62 Å, 1 Li at 2.02 Å, 2 Fe at 2.03–2.17 Å
O ×1 at 0.2110 0.4191 0.7446; neighbours 1 Si at 1.58 Å, 1 Li at 1.90 Å, 1 Fe at 1.97 Å
O ×1 at 0.8155 0.8445 0.1044; neighbours 2 Si at 1.61–1.65 Å
O ×1 at 0.3062 0.3219 0.9739; neighbours 2 Si at 1.59 Å
O ×1 at 0.5837 0.6260 0.0369; neighbours 2 Si at 1.59–1.64 Å
O ×1 at 0.7196 0.1817 0.8414; neighbours 2 Si at 1.60–1.62 Å
O ×1 at 0.6035 0.5963 0.2703; neighbours 1 Si at 1.57 Å, 1 Fe at 1.91 Å
O ×1 at 0.6531 0.3882 0.5508; neighbours 1 Si at 1.60 Å, 2 Fe at 1.94–2.05 Å
O ×1 at 0.0592 0.4532 0.1536; neighbours 2 Si at 1.59–1.63 Å
O ×1 at 0.1654 0.2722 0.4801; neighbours 1 Si at 1.60 Å, 1 Li at 1.88 Å, 1 Fe at 1.95 Å
O ×1 at 0.9929 0.0346 0.6680; neighbours 2 Si at 1.60–1.63 Å
O ×1 at 0.8104 0.0793 0.4584; neighbours 2 Si at 1.64 Å, 1 Li at 2.01 Å
O ×1 at 0.5028 0.1417 0.1925; neighbours 2 Si at 1.63 Å, 1 Li at 2.35 Å
O ×1 at 0.0269 0.1193 0.1233; neighbours 2 Si at 1.60 Å
Volume 394.5 Å³ per formula unit, formation energy -2044 kcal/mol

---

### LiFeSi3O8
Space group P-1 (No. 2), 26 atoms in the conventional cell
Cell: a = 7.433 Å, b = 7.452 Å, c = 7.651 Å, α = 111.65 °, β = 103.01 °, γ = 104.78 °
Li ×2 at 0.6588 0.6070 0.8785; neighbours 4 O at 1.91–2.04 Å
Fe ×2 at 0.8516 0.3700 0.0036; neighbours 3 O at 1.85–1.95 Å, 1 Fe at 2.56 Å
Si ×2 at 0.7870 0.0346 0.3368; neighbours 3 O at 1.60–1.68 Å, 1 Si at 2.32 Å
Si ×2 at 0.2188 0.2239 0.5613; neighbours 3 O at 1.62–1.66 Å, 1 Si at 2.32 Å
Si ×2 at 0.3558 0.0140 0.2041; neighbours 3 O at 1.64–1.73 Å
O ×2 at 0.8294 0.9976 0.1215; neighbours 1 O at 1.48 Å, 1 Si at 1.68 Å
O ×2 at 0.2818 0.1666 0.3643; neighbours 2 Si at 1.62–1.64 Å
O ×2 at 0.7059 0.5385 0.1156; neighbours 1 O at 1.49 Å, 1 Fe at 1.95 Å, 1 Li at 2.04 Å
O ×2 at 0.1225 0.4780 0.1424; neighbours 2 Fe at 1.85–1.87 Å, 1 Li at 1.91 Å
O ×2 at 0.3661 0.1252 0.0428; neighbours 1 O at 1.48 Å, 1 Si at 1.73 Å, 1 Li at 1.93 Å
O ×2 at 0.9941 0.2241 0.4976; neighbours 2 Si at 1.62 Å
O ×2 at 0.5954 0.0971 0.3321; neighbours 2 Si at 1.60–1.65 Å
O ×2 at 0.3750 0.4645 0.7244; neighbours 1 O at 1.49 Å, 1 Si at 1.66 Å, 1 Li at 1.94 Å
Volume 178.0 Å³ per formula unit, formation energy -515 kcal/mol

---

### LiFeSiO4
Space group Cmcm (No. 63), 28 atoms in the conventional cell
Cell: a = 5.399 Å, b = 8.128 Å, c = 6.110 Å
Li ×4 at 0.5000 0.3303 0.7500; neighbours 4 O at 1.90–2.05 Å
Fe ×4 at 0.5000 0.0000 0.5000; neighbours 6 O at 1.93–2.08 Å
Si ×4 at 0.5000 0.6526 0.7500; neighbours 4 O at 1.60–1.66 Å
O ×8 at 0.5000 0.2355 0.4659; neighbours 1 Si at 1.60 Å, 1 Li at 1.90 Å, 1 Fe at 1.93 Å
O ×8 at 0.7410 0.5254 0.7500; neighbours 1 Si at 1.66 Å, 1 Li at 2.05 Å, 2 Fe at 2.08 Å
Volume 67.0 Å³ per formula unit, formation energy -401 kcal/mol

---

### LiFeSiO4
Space group P6_3 (No. 173), 14 atoms in the conventional cell
Cell: a = 5.123 Å, c = 9.272 Å
Li ×2 at 0.0000 0.0000 0.7257; neighbours 3 O at 1.86 Å
Fe ×2 at 0.6667 0.3333 0.6277; neighbours 4 O at 1.81–1.88 Å
Si ×2 at 0.6667 0.3333 0.2603; neighbours 4 O at 1.60–1.63 Å
O ×6 at 0.3731 0.3454 0.2012; neighbours 1 Si at 1.63 Å, 1 Li at 1.86 Å, 1 Fe at 1.88 Å
O ×2 at 0.6667 0.3333 0.4330; neighbours 1 Si at 1.60 Å, 1 Fe at 1.81 Å
Volume 105.4 Å³ per formula unit, formation energy -392 kcal/mol

---

### Li2Fe3Si2O8
Space group P1 (No. 1), 45 atoms in the conventional cell
Cell: a = 4.958 Å, b = 8.741 Å, c = 13.045 Å, α = 107.64 °, β = 98.70 °, γ = 91.30 °
Li ×1 at 0.4576 0.4113 0.8003; neighbours 4 O at 1.96–2.14 Å
Li ×1 at 0.3862 0.6165 0.6798; neighbours 4 O at 1.93–2.08 Å
Li ×1 at 0.2592 0.5174 0.4673; neighbours 4 O at 1.99–2.12 Å
Li ×1 at 0.4813 0.1069 0.8569; neighbours 4 O at 1.92–2.16 Å
Li ×1 at 0.7313 0.3418 0.3569; neighbours 4 O at 1.92–2.13 Å
Li ×1 at 0.6509 0.2418 0.1046; neighbours 4 O at 2.04–2.19 Å
Fe ×1 at 0.0153 0.0199 0.9871; neighbours 4 O at 1.94–2.05 Å
Fe ×1 at 0.2622 0.2031 0.4930; neighbours 4 O at 2.00–2.03 Å
Fe ×1 at 0.1991 0.4453 0.1896; neighbours 4 O at 1.96–2.00 Å
Fe ×1 at 0.2862 0.8556 0.3513; neighbours 4 O at 1.94–2.03 Å
Fe ×1 at 0.9349 0.6048 0.8231; neighbours 4 O at 1.95–2.06 Å
Fe ×1 at 0.5944 0.5478 0.0417; neighbours 4 O at 1.94–2.06 Å
Fe ×1 at 0.6950 0.9310 0.1917; neighbours 4 O at 1.96–2.04 Å
Fe ×1 at 0.9256 0.1200 0.6977; neighbours 4 O at 1.95–2.02 Å
Fe ×1 at 0.8518 0.7052 0.5425; neighbours 4 O at 1.96–2.03 Å
Si ×1 at 0.0223 0.3371 0.9356; neighbours 4 O at 1.62 Å
Si ×1 at 0.5028 0.8056 0.9287; neighbours 4 O at 1.62–1.64 Å
Si ×1 at 0.2007 0.1473 0.2485; neighbours 4 O at 1.62–1.66 Å
Si ×1 at 0.3777 0.9178 0.6060; neighbours 4 O at 1.61–1.64 Å
Si ×1 at 0.8131 0.3943 0.5902; neighbours 4 O at 1.63 Å
Si ×1 at 0.7577 0.6341 0.2869; neighbours 4 O at 1.61–1.66 Å
O ×1 at 0.0442 0.5265 0.5863; neighbours 1 Si at 1.63 Å, 2 Li at 1.93–1.99 Å, 1 Fe at 2.03 Å
O ×1 at 0.9764 0.2343 0.5900; neighbours 1 Si at 1.63 Å, 2 Fe at 2.00 Å
O ×1 at 0.1710 0.2660 0.8299; neighbours 1 Si at 1.62 Å, 1 Fe at 2.01 Å, 2 Li at 2.04–2.16 Å
O ×1 at 0.0695 0.9028 0.6328; neighbours 1 Si at 1.63 Å, 2 Fe at 1.96–2.02 Å
O ×1 at 0.3719 0.9775 0.9451; neighbours 1 Si at 1.62 Å, 1 Fe at 1.94 Å, 1 Li at 1.96 Å
O ×1 at 0.0605 0.2306 0.3539; neighbours 1 Si at 1.62 Å, 1 Li at 1.92 Å, 1 Fe at 2.02 Å
O ×1 at 0.3279 0.6504 0.8369; neighbours 1 Si at 1.64 Å, 1 Fe at 1.95 Å, 2 Li at 2.05–2.14 Å
O ×1 at 0.3734 0.9883 0.5024; neighbours 1 Si at 1.64 Å, 2 Fe at 1.94–2.00 Å
O ×1 at 0.4085 0.2721 0.2211; neighbours 1 Si at 1.64 Å, 1 Fe at 1.96 Å, 2 Li at 2.04–2.13 Å
O ×1 at 0.4741 0.7340 0.5705; neighbours 1 Si at 1.64 Å, 1 Fe at 1.97 Å, 2 Li at 2.08–2.11 Å
O ×1 at 0.5649 0.0425 0.7115; neighbours 1 Si at 1.61 Å, 1 Li at 1.92 Å, 1 Fe at 1.95 Å
O ×1 at 0.3832 0.0022 0.2662; neighbours 1 Si at 1.63 Å, 2 Fe at 1.96–2.03 Å
O ×1 at 0.2719 0.4105 0.0379; neighbours 1 Si at 1.63 Å, 2 Fe at 1.96–2.00 Å
O ×1 at 0.4285 0.6435 0.2843; neighbours 1 Si at 1.63 Å, 2 Fe at 1.99 Å
O ×1 at 0.7966 0.8198 0.8902; neighbours 1 Si at 1.63 Å, 2 Fe at 2.00 Å
O ×1 at 0.5643 0.3584 0.4869; neighbours 1 Si at 1.63 Å, 2 Li at 1.97–2.12 Å, 1 Fe at 2.03 Å
O ×1 at 0.6752 0.4621 0.6999; neighbours 1 Si at 1.63 Å, 2 Li at 1.96–2.03 Å, 1 Fe at 1.97 Å
O ×1 at 0.8184 0.4760 0.9198; neighbours 1 Si at 1.64 Å, 2 Fe at 2.03–2.06 Å, 1 Li at 2.13 Å
O ×1 at 0.8286 0.2079 0.9638; neighbours 1 Si at 1.63 Å, 1 Fe at 1.98 Å, 2 Li at 2.04–2.10 Å
O ×1 at 0.5473 0.7695 0.0462; neighbours 1 Si at 1.64 Å, 2 Fe at 1.94–2.01 Å
O ×1 at 0.8986 0.5781 0.3882; neighbours 1 Si at 1.61 Å, 1 Fe at 2.03 Å, 2 Li at 2.09–2.11 Å
O ×1 at 0.8076 0.4949 0.1739; neighbours 1 Si at 1.66 Å, 2 Fe at 1.99–2.06 Å, 1 Li at 2.19 Å
O ×1 at 0.8833 0.8083 0.2888; neighbours 1 Si at 1.62 Å, 2 Fe at 2.02 Å
O ×1 at 0.9457 0.0773 0.1451; neighbours 1 Si at 1.66 Å, 2 Fe at 2.04 Å, 1 Li at 2.19 Å
Volume 177.1 Å³ per formula unit, formation energy -800 kcal/mol

---

### LiFeSiO4
Space group P6_422 (No. 181), 21 atoms in the conventional cell
Cell: a = 5.327 Å, c = 12.002 Å
Li ×3 at 0.0000 0.0000 0.5000; neighbours 4 O at 2.03 Å
Fe ×3 at 0.0000 0.5000 0.3333; neighbours 4 O at 1.85 Å
Si ×3 at 0.0000 0.5000 0.8333; neighbours 4 O at 1.62 Å
O ×12 at 0.1855 0.7895 0.9076; neighbours 1 Si at 1.62 Å, 1 Fe at 1.85 Å, 1 Li at 2.03 Å
Volume 98.3 Å³ per formula unit, formation energy -393 kcal/mol

* * *

# Relaxed crystal structures (±3 kJ/mol per atom)

LiFeSi3O8
Space group P-1 (No. 2), 26 atoms in the conventional cell
Cell: a = 6.907 Å, b = 7.108 Å, c = 7.298 Å, α = 61.89 °, β = 63.93 °, γ = 77.85 °
Li ×2 at 0.8370 0.6212 0.2275
Fe ×2 at 0.1455 0.9371 0.8066
Si ×2 at 0.7414 0.7546 0.8126
Si ×2 at 0.5985 0.1922 0.5362
Si ×2 at 0.7249 0.3387 0.7898
O ×2 at 0.9141 0.7608 0.8981
O ×2 at 0.7085 0.3570 0.5651
O ×2 at 0.5072 0.7317 0.0112
O ×2 at 0.3487 0.1556 0.6966
O ×2 at 0.9075 0.1721 0.8636
O ×2 at 0.7462 0.9729 0.5884
O ×2 at 0.7994 0.5672 0.7302
O ×2 at 0.6559 0.2720 0.2739
Volume 142.0 Å³ per formula unit, formation energy -3461 kJ/mol

LiFeSiO4
Space group P6_422 (No. 181), 21 atoms in the conventional cell
Cell: a = 5.469 Å, c = 11.227 Å
Li ×3 at 0.0000 0.0000 0.0000
Fe ×3 at 0.0000 0.5000 0.3333
Si ×3 at 0.0000 0.5000 0.8333
O ×12 at 0.2228 0.8271 0.4164
Volume 96.9 Å³ per formula unit, formation energy -1630 kJ/mol

Li2FeSiO4
Space group Pmn2_1 (No. 31), 16 atoms in the conventional cell
Cell: a = 6.250 Å, b = 5.290 Å, c = 4.904 Å
Li ×4 at 0.2502 0.6683 0.0581
Fe ×2 at 0.5000 0.1770 0.0639
Si ×2 at 0.0000 0.1696 0.0495
O ×2 at 0.0000 0.1781 0.7172
O ×2 at 0.5000 0.1262 0.6483
O ×4 at 0.2144 0.3146 0.1600
Volume 81.1 Å³ per formula unit, formation energy -1945 kJ/mol

Li2Fe2Si2O7
Space group P2_1/c (No. 14), 52 atoms in the conventional cell
Cell: a = 5.409 Å, b = 13.175 Å, c = 9.761 Å, β = 123.01 °
Li ×4 at 0.7555 0.3705 0.6064
Li ×4 at 0.4708 0.7507 0.6733
Fe ×4 at 0.9502 0.0868 0.6107
Fe ×4 at 0.3346 0.4912 0.6950
Si ×4 at 0.7291 0.8859 0.5403
Si ×4 at 0.8600 0.6739 0.5426
O ×4 at 0.9378 0.7953 0.5386
O ×4 at 0.5768 0.1621 0.5033
O ×4 at 0.2954 0.0337 0.5936
O ×4 at 0.1545 0.6179 0.5724
O ×4 at 0.4244 0.3581 0.6365
O ×4 at 0.7822 0.6609 0.6783
O ×4 at 0.9129 0.9443 0.7153
Volume 145.8 Å³ per formula unit, formation energy -3080 kJ/mol